Crystal structures (calculated, ±0.05 eV/atom)

Tb3NbO7
Space group C222_1 (No. 20), 44 atoms in the conventional cell
Cell: a = 7.473 Å, b = 10.506 Å, c = 7.466 Å
Tb ×8 at 0.7326 0.7683 0.7577; neighbours 7 O at 2.22–2.46 Å
Tb ×4 at 0.9719 0.0000 0.5000; neighbours 8 O at 2.32–2.93 Å
Nb ×4 at 0.5024 0.0000 0.0000; neighbours 6 O at 1.92–2.02 Å
O ×4 at 0.0000 0.5667 0.2500; neighbours 2 Nb at 1.99 Å, 2 Tb at 2.46 Å
O ×4 at 0.0000 0.8625 0.2500; neighbours 4 Tb at 2.22–2.37 Å
O ×8 at 0.6821 0.8729 0.0413; neighbours 1 Nb at 1.92 Å, 3 Tb at 2.28–2.93 Å
O ×4 at 0.0000 0.8709 0.7500; neighbours 4 Tb at 2.27–2.32 Å
O ×8 at 0.2953 0.8771 0.0240; neighbours 1 Nb at 2.02 Å, 3 Tb at 2.28–2.40 Å
Volume 146.5 Å³ per formula unit, formation energy -3.636 eV/atom

BeEu3O5
Space group P2_1/c (No. 14), 36 atoms in the conventional cell
Cell: a = 7.135 Å, b = 6.456 Å, c = 9.386 Å, β = 90.39 °
Eu ×4 at 0.7513 0.5952 0.9769; neighbours 8 O at 2.30–2.86 Å
Eu ×4 at 0.5206 0.0823 0.8276; neighbours 9 O at 2.54–2.76 Å
Eu ×4 at 0.0218 0.5824 0.6758; neighbours 9 O at 2.38–2.83 Å
Be ×4 at 0.2462 0.8078 0.9003; neighbours 4 O at 1.60–1.69 Å
O ×4 at 0.2334 0.8671 0.7252; neighbours 1 Be at 1.69 Å, 5 Eu at 2.40–2.65 Å
O ×4 at 0.4414 0.6932 0.9341; neighbours 1 Be at 1.61 Å, 5 Eu at 2.33–2.76 Å
O ×4 at 0.2267 0.1670 0.2789; neighbours 6 Eu at 2.34–2.86 Å
O ×4 at 0.9429 0.3176 0.0686; neighbours 1 Be at 1.60 Å, 5 Eu at 2.30–2.83 Å
O ×4 at 0.7687 0.5227 0.5090; neighbours 1 Be at 1.63 Å, 5 Eu at 2.40–2.61 Å
Volume 108.1 Å³ per formula unit, formation energy -3.342 eV/atom

PbGa2S4
Space group Fddd (No. 70), 224 atoms in the conventional cell, origin choice 2
Cell: a = 12.147 Å, b = 20.309 Å, c = 20.553 Å
Ga ×32 at 0.6239 0.9879 0.4995; neighbours 4 S at 2.24–2.30 Å
Ga ×32 at 0.3358 0.1959 0.4998; neighbours 4 S at 2.24–2.30 Å
Pb ×16 at 0.6250 0.6250 0.8722; neighbours 8 S at 3.03–3.10 Å
Pb ×8 at 0.6250 0.6250 0.6250; neighbours 8 S at 3.05–3.08 Å
Pb ×8 at 0.6250 0.1250 0.6250; neighbours 8 S at 3.05–3.08 Å
S ×32 at 0.9975 0.0942 0.7490; neighbours 2 Ga at 2.24–2.30 Å, 2 Pb at 3.03 Å
S ×32 at 0.7347 0.0798 0.4990; neighbours 2 Ga at 2.24–2.30 Å, 2 Pb at 3.05 Å
S ×32 at 0.0011 0.7503 0.6663; neighbours 2 Ga at 2.30 Å, 2 Pb at 3.08–3.10 Å
S ×32 at 0.7491 0.4999 0.8340; neighbours 2 Ga at 2.29 Å, 2 Pb at 3.06–3.08 Å
Volume 158.4 Å³ per formula unit, formation energy -0.794 eV/atom

SrEuZr2O6
Space group Cmmm (No. 65), 20 atoms in the conventional cell
Cell: a = 8.116 Å, b = 8.124 Å, c = 4.167 Å
Sr ×2 at 0.0000 0.0000 0.5000; neighbours 12 O at 2.61–3.25 Å
Eu ×2 at 0.0000 0.5000 0.5000; neighbours 12 O at 2.61–3.25 Å
Zr ×4 at 0.2500 0.7500 0.0000; neighbours 6 O at 2.08 Å
O ×4 at 0.2500 0.7500 0.5000; neighbours 2 Zr at 2.08 Å, 2 Sr at 2.87 Å, 2 Eu at 2.87 Å
O ×4 at 0.0000 0.1931 0.0000; neighbours 2 Zr at 2.08 Å, 2 Sr at 2.61 Å, 2 Eu at 3.25 Å
O ×4 at 0.3070 0.0000 0.0000; neighbours 2 Zr at 2.08 Å, 2 Eu at 2.61 Å, 2 Sr at 3.25 Å
Volume 137.4 Å³ per formula unit, formation energy -3.643 eV/atom

Ba2MgLa2Ti3O12
Space group R-3m (No. 166), 60 atoms in the conventional cell
Cell: a = 5.599 Å, c = 27.045 Å
Ba ×6 at 0.3333 0.6667 0.2911; neighbours 12 O at 2.80–2.85 Å
La ×6 at 0.0000 0.0000 0.1260; neighbours 12 O at 2.67–2.80 Å
Mg ×3 at 0.3333 0.6667 0.1667; neighbours 6 O at 2.02 Å
Ti ×3 at 0.6667 0.3333 0.3333; neighbours 6 O at 1.96 Å
Ti ×6 at 0.6667 0.3333 0.0859; neighbours 6 O at 1.89–2.02 Å
O ×18 at 0.5083 0.4917 0.1264; neighbours 1 Ti at 1.89 Å, 1 Mg at 2.02 Å, 3 La at 2.67–2.80 Å, 1 Ba at 2.84 Å
O ×18 at 0.8381 0.1619 0.0435; neighbours 2 Ti at 1.96–2.02 Å, 1 La at 2.73 Å, 3 Ba at 2.80–2.85 Å
Volume 244.7 Å³ per formula unit, formation energy -3.506 eV/atom

Li3Pr2Sb3
Space group P2/m (No. 10), 8 atoms in the conventional cell
Cell: a = 4.290 Å, b = 4.337 Å, c = 11.988 Å, β = 98.59 °
Li ×2 at 0.8136 0.0000 0.5907; neighbours 3 Sb at 2.69–2.79 Å, 2 Li at 2.89–3.20 Å, 4 Pr at 3.54–3.62 Å
Li ×1 at 0.0000 0.5000 0.0000; neighbours 4 Sb at 3.00 Å, 4 Pr at 3.67 Å
Pr ×2 at 0.6045 0.5000 0.2508; neighbours 5 Sb at 3.09–3.19 Å, 6 Li at 3.54–3.67 Å, 4 Pr at 4.29–4.34 Å
Sb ×2 at 0.9253 0.0000 0.8257; neighbours 3 Li at 2.79–3.00 Å, 4 Pr at 3.18 Å
Sb ×1 at 0.5000 0.5000 0.5000; neighbours 4 Li at 2.69 Å, 2 Pr at 3.09 Å
Volume 220.5 Å³ per formula unit, formation energy -0.823 eV/atom

Ag3Al
Space group P4/mmm (No. 123), 4 atoms in the conventional cell
Cell: a = 2.951 Å, c = 7.519 Å
Al ×1 at 0.0000 0.0000 0.0000; neighbours 8 Ag at 2.74 Å, 4 Al at 2.95 Å
Ag ×2 at 0.5000 0.5000 0.7631; neighbours 4 Al at 2.74 Å, 9 Ag at 2.88–3.56 Å
Ag ×1 at 0.0000 0.0000 0.5000; neighbours 12 Ag at 2.88–2.95 Å
Volume 65.5 Å³ per formula unit, formation energy -0.023 eV/atom
Same arrangement of atoms: MgLu3

NbZn3Ga3
Space group R-3m (No. 166), 21 atoms in the conventional cell
Cell: a = 5.419 Å, c = 13.883 Å
Nb ×3 at 0.0000 0.0000 0.0000; neighbours 6 Ga at 2.71 Å, 6 Zn at 2.79 Å
Zn ×9 at 0.1667 0.3333 0.8333; neighbours 4 Zn at 2.71 Å, 4 Ga at 2.79 Å, 2 Nb at 2.79 Å
Ga ×9 at 0.8333 0.6667 0.6667; neighbours 4 Ga at 2.71 Å, 2 Nb at 2.71 Å, 4 Zn at 2.79 Å
Volume 117.7 Å³ per formula unit, formation energy -0.218 eV/atom